Mixtures of solids and their lowest-energy products at 0 K (computed, from a machine-learned potential)

3 SbF5 + W -> 3 SbF3 + WF6   -132 ± 9 kcal/mol
Cr2S3 + BeS: no products of lower energy found
FeBr3 + MgBr2: no products of lower energy found
EuTe + Tm2Te3: no products of lower energy found
AlCl3 + Zn: no products of lower energy found
ZrF4 + CrF3: no products of lower energy found

* * *

Sb fluorides (±0.7 kcal/mol per atom of the compound)

| compound | F per Sb | formation energy per Sb (kcal/mol) | formation energy per F (kcal/mol) |
| --- | --- | --- | --- |
| SbF3 | 3.00 | -223 | -74 |
| Sb2F7 | 3.50 | -251 | -72 |
| SbF4 | 4.00 | -278 | -69 |
| SbF5 | 5.00 | -322 | -64 |

2 Sb2F7 + F2 -> 4 SbF4: -105 ± 9 kcal/mol, or -53 per F

* * *

Crystal structures of SbF5 (±4 kJ/mol)

A) I4/m, 81.8 Å³ per formula unit, relative energy 0.0 kJ/mol
   Sb: 6 F at 1.84–2.01 Å
   F: 1 Sb at 1.84 Å
   F: 2 Sb at 2.01 Å
B) C2/c, 85.5 Å³ per formula unit, relative energy 4.2 kJ/mol
   Sb: 6 F at 1.84–2.01 Å
   F: 1 Sb at 1.84 Å
   F: 1 Sb at 1.84 Å
   F: 2 Sb at 2.01 Å
C) I4/m, 81.6 Å³ per formula unit, relative energy 0.0 kJ/mol
   Sb: 6 F at 1.84–2.01 Å
   F: 2 Sb at 2.01 Å
   F: 1 Sb at 1.84 Å

* * *

Mixtures of solids and their lowest-energy products at 0 K

2 SbF5 + AsF3 ⟶ AsF5 + 2 SbF4   -0.37 ± 0.12 eV
3 HgO + 2 Dy ⟶ 3 Hg + Dy2O3   -16.61 ± 0.16 eV
3 NiTe + 2 Tb ⟶ 3 Ni + Tb2Te3   -6.45 ± 0.3 eV
WSe2 + Pr2Se3: no products of lower energy found

* * *

SbF3 + 3 Rb ⟶ Sb + 3 RbF
Formation energies (kJ/mol): SbF3 -933.29; Rb 0.00; Sb 0.00; RbF -557.58.
ΔE = 1×(0.00) + 3×(-557.58) − 1×(-933.29) − 3×(0.00) ≈ -739 ± 13 kJ/mol

PmI3 + NbI5: no products of lower energy found

HgO + SnO2: no products of lower energy found

Yb2Se3 + 3 Ca ⟶ 2 Yb + 3 CaSe
Formation energies (kJ/mol): Yb2Se3 -898.9; Ca 0.0; Yb 0.0; CaSe -446.6.
ΔE = 2×(0.0) + 3×(-446.6) − 1×(-898.9) − 3×(0.0) ≈ -441 ± 30 kJ/mol

SrTe + Cd: no products of lower energy found

3 CoO + 2 In ⟶ 3 Co + In2O3
Formation energies (kJ/mol): CoO -232.45; In 0.00; Co 0.00; In2O3 -928.66.
ΔE = 3×(0.00) + 1×(-928.66) − 3×(-232.45) − 2×(0.00) ≈ -231 ± 15 kJ/mol

* * *

Median bond lengths in relaxed crystals

Sb(III)–F: neighbours 3; average length, median 1.95 Å; average length, middle 80% 1.94–1.96 Å; crystals 9; example NaSb3F10. Sb(III)–F: neighbours 4; average length, median 2.03 Å; average length, middle 80% 1.99–2.09 Å; crystals 9; example CsSb2F7. Sb(III)–F: neighbours 5; average length, median 2.05 Å; average length, middle 80% 2.01–2.11 Å; crystals 20; example KSbF4. Sb(III)–F: neighbours 6; average length, median 2.17 Å; average length, middle 80% 2.15–2.19 Å; crystals 18; example Rb2AgSbF6.